## Median bond lengths in relaxed crystals (calculated)

| bond | neighbours | average length, median (Å) | average length, middle 80% (Å) | crystals | example |
| --- | --- | --- | --- | --- | --- |
| Ba(II)–O | 4 | 2.56 | 2.48–2.58 | 7 | Cs2Ba2O3 |
| Ba(II)–O | 6 | 2.69 | 2.62–2.76 | 29 | Na2Ba2O3 |
| Ba(II)–O | 7 | 2.80 | 2.75–2.85 | 8 | BaCdO2 |
| Ba(II)–O | 8 | 2.81 | 2.70–2.88 | 43 | BaSrY4O8 |
| Ba(II)–O | 9 | 2.85 | 2.78–2.91 | 36 | RbBaPO4 |
| Ba(II)–O | 10 | 2.89 | 2.75–2.98 | 12 | BaZnNd2O5 |
| Ba(II)–O | 12 | 2.95 | 2.90–3.04 | 37 | BaCa2MgSi2O8 |

---

bond,neighbours,"average length, median (Å)","average length, middle 80% (Å)",crystals,example
Ba–O,4,2.57,2.52–2.83,16,TlBa2AlTi2O7
Ba–O,5,2.68,2.60–2.90,26,Ba4MgCu4O8
Ba–O,6,2.68,2.49–2.78,137,TlBa4Pb2BiO9
Ba–O,7,2.76,2.72–2.85,58,Ba2CuO3
Ba–O,8,2.80,2.72–2.86,335,Ba11Cu4Bi9O29
Ba–O,9,2.83,2.75–2.90,404,Ba3Zr2O7
Ba–O,10,2.86,2.79–2.95,407,BaI2O6
Ba–O,11,2.89,2.84–2.95,71,Ba3Ce2C5O15F2
Ba–O,12,2.93,2.81–3.02,1628,Li2Ba5W3O15